# Crystal structures (computed, from a machine-learned potential, ±3 kJ/mol per atom)

Mo2Te3S
Space group P3m1 (No. 156), 12 atoms in the conventional cell
Cell: a = 3.415 Å, c = 35.867 Å
Te ×1; neighbours 3 Mo at 2.69 Å
Te ×1; neighbours 3 Mo at 2.69 Å
Te ×1; neighbours 3 Mo at 2.70 Å
Te ×1; neighbours 3 Mo at 2.70 Å
Te ×1; neighbours 3 Mo at 2.70 Å
Te ×1; neighbours 3 Mo at 2.70 Å
Mo ×1; neighbours 6 Te at 2.69 Å, 6 Mo at 3.41 Å
Mo ×1; neighbours 6 Te at 2.70 Å, 6 Mo at 3.41 Å
Mo ×1; neighbours 6 S at 2.47 Å
Mo ×1; neighbours 6 Te at 2.69 Å, 6 Mo at 3.41 Å
S ×1; neighbours 3 Mo at 2.47 Å
S ×1; neighbours 3 Mo at 2.47 Å
Volume 181.1 Å³ per formula unit, formation energy -239 kJ/mol
Same arrangement of atoms: W2Te3Se

MoTeS
Space group P-3m1 (No. 164), 12 atoms in the conventional cell
Cell: a = 3.322 Å, c = 34.249 Å
Te ×2; neighbours 3 Mo at 2.68 Å
Te ×2; neighbours 3 Mo at 2.68 Å
Mo ×2; neighbours 6 Te at 2.68 Å, 6 Mo at 3.32 Å
Mo ×2; neighbours 6 S at 2.44 Å
S ×2; neighbours 3 Mo at 2.44 Å
S ×2; neighbours 3 Mo at 2.44 Å
Volume 81.8 Å³ per formula unit, formation energy -158 kJ/mol
Same arrangement of atoms: MoTeSe, WTeSe, WTeS

Mo2Te3S
Space group P3m1 (No. 156), 12 atoms in the conventional cell
Cell: a = 3.411 Å, c = 37.050 Å
Te ×1; neighbours 3 Mo at 2.70 Å
Te ×1; neighbours 3 Mo at 2.69 Å
Te ×1; neighbours 3 Mo at 2.70 Å
Te ×1; neighbours 3 Mo at 2.70 Å
Te ×1; neighbours 3 Mo at 2.70 Å
Te ×1; neighbours 3 Mo at 2.70 Å
Mo ×1; neighbours 6 S at 2.47 Å
Mo ×1; neighbours 6 Te at 2.70 Å, 6 Mo at 3.41 Å
Mo ×1; neighbours 6 Te at 2.70 Å, 6 Mo at 3.41 Å
Mo ×1; neighbours 6 Te at 2.69 Å, 6 Mo at 3.41 Å
S ×1; neighbours 3 Mo at 2.47 Å
S ×1; neighbours 3 Mo at 2.47 Å
Volume 186.7 Å³ per formula unit, formation energy -239 kJ/mol
Same arrangement of atoms: W2Te3S

MoWTe2S2
Space group P-3m1 (No. 164), 12 atoms in the conventional cell
Cell: a = 3.327 Å, c = 34.271 Å
Te ×2; neighbours 3 W at 2.69 Å
Te ×2; neighbours 3 W at 2.69 Å
Mo ×2; neighbours 6 S at 2.44 Å
W ×2; neighbours 6 Te at 2.69 Å, 6 W at 3.33 Å
S ×2; neighbours 3 Mo at 2.44 Å
S ×2; neighbours 3 Mo at 2.44 Å
Volume 164.2 Å³ per formula unit, formation energy -256 kJ/mol
Same arrangement of atoms: MoWTe2Se2

Mo2WTe2S4
Space group P3m1 (No. 156), 9 atoms in the conventional cell
Cell: a = 3.260 Å, c = 28.014 Å
Te ×1; neighbours 3 Mo at 2.67 Å, 6 Te at 3.26 Å
Te ×1; neighbours 3 Mo at 2.68 Å, 6 Te at 3.26 Å
Mo ×1; neighbours 6 Te at 2.67 Å, 6 Mo at 3.26 Å
Mo ×1; neighbours 6 S at 2.42 Å
W ×1; neighbours 6 S at 2.43 Å
S ×1; neighbours 3 Mo at 2.42 Å
S ×1; neighbours 3 W at 2.43 Å
S ×1; neighbours 3 W at 2.43 Å
S ×1; neighbours 3 Mo at 2.42 Å
Volume 257.8 Å³ per formula unit, formation energy -548 kJ/mol

Mo2WTe2S4
Space group P3m1 (No. 156), 9 atoms in the conventional cell
Cell: a = 3.265 Å, c = 28.031 Å
Te ×1; neighbours 3 W at 2.68 Å, 6 Te at 3.27 Å
Te ×1; neighbours 3 W at 2.68 Å, 6 Te at 3.27 Å
Mo ×1; neighbours 6 S at 2.43 Å
Mo ×1; neighbours 6 S at 2.43 Å
W ×1; neighbours 6 Te at 2.68 Å, 6 W at 3.27 Å
S ×1; neighbours 3 Mo at 2.43 Å
S ×1; neighbours 3 Mo at 2.43 Å
S ×1; neighbours 3 Mo at 2.43 Å
S ×1; neighbours 3 Mo at 2.43 Å
Volume 258.8 Å³ per formula unit, formation energy -504 kJ/mol

MoW3Te4S4
Space group P3m1 (No. 156), 12 atoms in the conventional cell
Cell: a = 3.323 Å, c = 36.717 Å
Te ×1; neighbours 3 W at 2.69 Å
Te ×1; neighbours 3 W at 2.69 Å
Te ×1; neighbours 3 W at 2.69 Å
Te ×1; neighbours 3 W at 2.69 Å
Mo ×1; neighbours 6 S at 2.44 Å
W ×1; neighbours 6 Te at 2.69 Å, 6 W at 3.32 Å
W ×1; neighbours 6 Te at 2.69 Å, 6 W at 3.32 Å
W ×1; neighbours 6 S at 2.44 Å
S ×1; neighbours 3 W at 2.44 Å
S ×1; neighbours 3 Mo at 2.44 Å
S ×1; neighbours 3 Mo at 2.44 Å
S ×1; neighbours 3 W at 2.44 Å
Volume 351.1 Å³ per formula unit, formation energy -496 kJ/mol

Mo3WTe4S4
Space group P3m1 (No. 156), 12 atoms in the conventional cell
Cell: a = 3.318 Å, c = 35.580 Å
Te ×1; neighbours 3 Mo at 2.68 Å
Te ×1; neighbours 3 Mo at 2.68 Å
Te ×1; neighbours 3 Mo at 2.68 Å
Te ×1; neighbours 3 Mo at 2.68 Å
Mo ×1; neighbours 6 Te at 2.68 Å, 6 Mo at 3.32 Å
Mo ×1; neighbours 6 S at 2.44 Å
Mo ×1; neighbours 6 Te at 2.68 Å, 6 Mo at 3.32 Å
W ×1; neighbours 6 S at 2.44 Å
S ×1; neighbours 3 W at 2.44 Å
S ×1; neighbours 3 Mo at 2.44 Å
S ×1; neighbours 3 Mo at 2.44 Å
S ×1; neighbours 3 W at 2.44 Å
Volume 339.2 Å³ per formula unit, formation energy -614 kJ/mol
Same arrangement of atoms: Mo3WTe4Se4